# Reactions of solids, 0 K (calculated)

2 Cs2Te + HfSe2 = 2 Cs2Se + HfTe2
Formation energies (kJ/mol): Cs2Te -354.6; HfSe2 -444.5; Cs2Se -373.9; HfTe2 -286.6.
ΔE = 2×(-373.9) + 1×(-286.6) − 2×(-354.6) − 1×(-444.5) ≈ 119 ± 30 kJ/mol

3 BeI2 + 2 NdN = Be3N2 + 2 NdI3
Formation energies (kJ/mol): BeI2 -210; NdN -305; Be3N2 -601; NdI3 -594.
ΔE = 1×(-601) + 2×(-594) − 3×(-210) − 2×(-305) = -549 ± 40 kJ/mol

AlN + GdCl3 = AlCl3 + GdN
Formation energies (kJ/mol): AlN -314.6; GdCl3 -1015.7; AlCl3 -710.7; GdN -337.3.
ΔE = 1×(-710.7) + 1×(-337.3) − 1×(-314.6) − 1×(-1015.7) ≈ 282 ± 20 kJ/mol

2 Ag3N + 3 CaO = 3 Ag2O + Ca3N2
Formation energies (kJ/mol): Ag3N 318.7; CaO -635.3; Ag2O -34.8; Ca3N2 -406.8.
ΔE = 3×(-34.8) + 1×(-406.8) − 2×(318.7) − 3×(-635.3) ≈ 757 ± 50 kJ/mol

4 NdN + 3 HfTe2 = 2 Nd2Te3 + Hf3N4
Formation energies (kJ/mol): NdN -304.79; HfTe2 -286.63; Nd2Te3 -831.26; Hf3N4 -1191.00.
ΔE = 2×(-831.26) + 1×(-1191.00) − 4×(-304.79) − 3×(-286.63) ≈ -774 ± 60 kJ/mol

YN + LuBr3 = YBr3 + LuN
Formation energies (kJ/mol): YN -371.94; LuBr3 -768.22; YBr3 -834.01; LuN -386.64.
ΔE = 1×(-834.01) + 1×(-386.64) − 1×(-371.94) − 1×(-768.22) ≈ -80 ± 20 kJ/mol

SrTe + BaSe = SrSe + BaTe
Formation energies (kJ/mol): SrTe -390; BaSe -462; SrSe -459; BaTe -406.
ΔE = 1×(-459) + 1×(-406) − 1×(-390) − 1×(-462) = -13 ± 12 kJ/mol

3 MgSe + Sc2S3 = 3 MgS + Sc2Se3
Formation energies (kJ/mol): MgSe -294; Sc2S3 -1068; MgS -337; Sc2Se3 -950.
ΔE = 3×(-337) + 1×(-950) − 3×(-294) − 1×(-1068) = -11 ± 30 kJ/mol

---

3 Cs2Te + 2 LuCl3 → 6 CsCl + Lu2Te3
Formation energies (kcal/mol): Cs2Te -84.7; LuCl3 -227.8; CsCl -106.1; Lu2Te3 -181.9.
ΔE = 6×(-106.1) + 1×(-181.9) − 3×(-84.7) − 2×(-227.8) ≈ -109 ± 12 kcal/mol

3 ZnF2 + Y2S3 → 3 ZnS + 2 YF3
Formation energies (kcal/mol): ZnF2 -184.6; Y2S3 -280.9; ZnS -48.3; YF3 -414.5.
ΔE = 3×(-48.3) + 2×(-414.5) − 3×(-184.6) − 1×(-280.9) ≈ -139 ± 7 kcal/mol

3 BeCl2 + Al2Te3 → 3 BeTe + 2 AlCl3
Formation energies (kcal/mol): BeCl2 -120; Al2Te3 -65; BeTe -26; AlCl3 -170.
ΔE = 3×(-26) + 2×(-170) − 3×(-120) − 1×(-65) = 7 ± 10 kcal/mol

3 Cs2O + 2 LuBr3 → 6 CsBr + Lu2O3
Formation energies (kcal/mol): Cs2O -81.08; LuBr3 -183.61; CsBr -95.62; Lu2O3 -458.26.
ΔE = 6×(-95.62) + 1×(-458.26) − 3×(-81.08) − 2×(-183.61) ≈ -422 ± 7 kcal/mol

---

# Relaxed crystal structures (±5 kJ/mol per atom)

Cs2TeO4
Space group Pnma (No. 62), 28 atoms in the conventional cell
Cell: a = 8.466 Å, b = 6.598 Å, c = 11.577 Å
Cs ×4 at 0.6666 0.2500 0.9172; neighbours 10 O at 2.88–3.62 Å
Cs ×4 at 0.0022 0.7500 0.7883; neighbours 9 O at 2.99–3.67 Å
Te ×4 at 0.7197 0.2500 0.5794; neighbours 4 O at 1.81 Å
O ×4 at 0.3076 0.2500 0.0641; neighbours 1 Te at 1.82 Å, 5 Cs at 3.05–3.48 Å
O ×8 at 0.7892 0.4744 0.6548; neighbours 1 Te at 1.82 Å, 5 Cs at 2.99–3.62 Å
O ×4 at 0.4942 0.7500 0.4281; neighbours 1 Te at 1.81 Å, 4 Cs at 2.88–3.67 Å
Volume 161.7 Å³ per formula unit, formation energy -1095 kJ/mol

---

Si2Sb15O28
Space group P1 (No. 1), 45 atoms in the conventional cell
Cell: a = 7.211 Å, b = 8.386 Å, c = 12.771 Å, α = 91.30 °, β = 97.79 °, γ = 92.55 °
Si ×1 at 0.1684 0.6009 0.9540; neighbours 4 O at 1.61–1.64 Å
Si ×1 at 0.7628 0.3450 0.9776; neighbours 4 O at 1.59–1.72 Å
Sb ×1 at 0.9043 0.3462 0.2466; neighbours 5 O at 1.93–2.10 Å
Sb ×1 at 0.7478 0.7375 0.9652; neighbours 4 O at 1.93–2.27 Å
Sb ×1 at 0.5012 0.6462 0.4781; neighbours 3 O at 1.98–2.07 Å
Sb ×1 at 0.9988 0.5873 0.5540; neighbours 3 O at 1.97–2.00 Å
Sb ×1 at 0.3251 0.4737 0.2024; neighbours 3 O at 1.93–1.99 Å
Sb ×1 at 0.2373 0.9468 0.6004; neighbours 3 O at 1.95–2.00 Å
Sb ×1 at 0.0421 0.3163 0.7865; neighbours 3 O at 1.98–2.02 Å
Sb ×1 at 0.1175 0.9778 0.0087; neighbours 4 O at 1.95–2.32 Å
Sb ×1 at 0.4729 0.0644 0.8489; neighbours 3 O at 1.92–2.13 Å
Sb ×1 at 0.8674 0.7504 0.2407; neighbours 3 O at 1.94–2.05 Å
Sb ×1 at 0.5772 0.4691 0.7568; neighbours 5 O at 1.84–2.06 Å
Sb ×1 at 0.5496 0.1021 0.1305; neighbours 3 O at 1.91–2.06 Å
Sb ×1 at 0.8493 0.0524 0.4187; neighbours 3 O at 1.93–2.11 Å
Sb ×1 at 0.7680 0.8703 0.7015; neighbours 3 O at 1.94–2.06 Å
Sb ×1 at 0.3076 0.9936 0.3417; neighbours 3 O at 1.91–2.08 Å
O ×1 at 0.6597 0.7037 0.7959; neighbours 3 Sb at 2.06–2.18 Å
O ×1 at 0.1905 0.7470 0.5153; neighbours 2 Sb at 1.97–2.00 Å
O ×1 at 0.9415 0.5930 0.9432; neighbours 1 Si at 1.62 Å, 1 Sb at 1.93 Å
O ×1 at 0.2479 0.7868 0.9635; neighbours 1 Si at 1.63 Å, 1 Sb at 2.01 Å
O ×1 at 0.9714 0.2554 0.3939; neighbours 2 Sb at 1.93–2.05 Å
O ×1 at 0.1466 0.2940 0.2122; neighbours 2 Sb at 1.93–1.96 Å
O ×1 at 0.0281 0.9160 0.3381; neighbours 3 Sb at 2.05–2.11 Å
O ×1 at 0.9797 0.0239 0.5591; neighbours 2 Sb at 1.93–2.00 Å
O ×1 at 0.6169 0.1808 0.9884; neighbours 1 Si at 1.72 Å, 2 Sb at 2.06–2.13 Å
O ×1 at 0.2328 0.1023 0.8917; neighbours 2 Sb at 1.92–2.08 Å
O ×1 at 0.2049 0.5021 0.8466; neighbours 1 Si at 1.64 Å, 1 Sb at 1.98 Å
O ×1 at 0.8147 0.4233 0.7164; neighbours 2 Sb at 1.91–2.02 Å
O ×1 at 0.3257 0.0671 0.4860; neighbours 2 Sb at 1.91–1.95 Å
O ×1 at 0.8895 0.9208 0.9130; neighbours 2 Sb at 1.95–1.99 Å
O ×1 at 0.6140 0.4613 0.9111; neighbours 1 Si at 1.65 Å, 1 Sb at 1.96 Å
O ×1 at 0.9137 0.2699 0.9106; neighbours 1 Si at 1.61 Å, 1 Sb at 1.98 Å
O ×1 at 0.5096 0.3079 0.1872; neighbours 2 Sb at 1.91–1.99 Å
O ×1 at 0.9597 0.8045 0.1095; neighbours 3 Sb at 1.94–2.32 Å
O ×1 at 0.5646 0.8236 0.5841; neighbours 2 Sb at 1.97 Å
O ×1 at 0.9698 0.7393 0.6712; neighbours 2 Sb at 1.94–1.98 Å
O ×1 at 0.8029 0.1163 0.2010; neighbours 2 Sb at 1.92–2.07 Å
O ×1 at 0.2610 0.4995 0.0519; neighbours 1 Si at 1.61 Å, 1 Sb at 1.93 Å
O ×1 at 0.4425 0.8025 0.3611; neighbours 2 Sb at 1.92–2.02 Å
O ×1 at 0.7825 0.6606 0.4598; neighbours 2 Sb at 1.97–2.07 Å
O ×1 at 0.8243 0.4146 0.0944; neighbours 1 Si at 1.59 Å, 1 Sb at 2.05 Å
O ×1 at 0.4819 0.2448 0.7600; neighbours 2 Sb at 1.92–1.98 Å
O ×1 at 0.0331 0.5758 0.2746; neighbours 2 Sb at 1.95–2.10 Å
O ×1 at 0.4143 0.5194 0.6403; neighbours 1 Sb at 1.84 Å
Volume 764.1 Å³ per formula unit, formation energy -6729 kJ/mol

---

HfP
Space group P6_3/mmc (No. 194), 8 atoms in the conventional cell
Cell: a = 3.645 Å, c = 12.345 Å
Hf ×4 at 0.3333 0.6667 0.3836; neighbours 6 P at 2.55–2.67 Å, 10 Hf at 3.30–3.65 Å
P ×2 at 0.6667 0.3333 0.2500; neighbours 6 Hf at 2.67 Å
P ×2 at 0.0000 0.0000 0.5000; neighbours 6 Hf at 2.55 Å
Volume 35.5 Å³ per formula unit, formation energy -278 kJ/mol
Same arrangement of atoms: TiAs, ZrP, ZrAs, MoC

---

ScNb3P6O24
Space group P3 (No. 143), 102 atoms in the conventional cell
Cell: a = 8.662 Å, c = 22.275 Å
Sc ×1 at 0.3333 0.6667 0.3604; neighbours 6 O at 2.05–2.07 Å
Sc ×1 at 0.0000 0.0000 0.6931; neighbours 6 O at 2.06 Å
Sc ×1 at 0.0000 0.0000 0.1916; neighbours 6 O at 2.01–2.09 Å
Nb ×1 at 0.3333 0.6667 0.8589; neighbours 6 O at 1.93–1.96 Å
Nb ×1 at 0.3333 0.6667 0.6402; neighbours 6 O at 1.91–2.01 Å
Nb ×1 at 0.3333 0.6667 0.1475; neighbours 6 O at 1.91–2.03 Å
Nb ×1 at 0.0000 0.0000 0.9757; neighbours 6 O at 1.94–1.98 Å
Nb ×1 at 0.0000 0.0000 0.4746; neighbours 6 O at 1.90–2.01 Å
Nb ×1 at 0.6667 0.3333 0.0236; neighbours 6 O at 1.89–2.01 Å
Nb ×1 at 0.6667 0.3333 0.5258; neighbours 6 O at 1.93–1.96 Å
Nb ×1 at 0.6667 0.3333 0.3089; neighbours 6 O at 1.91–2.01 Å
Nb ×1 at 0.6667 0.3333 0.8038; neighbours 6 O at 1.90–2.01 Å
P ×3 at 0.6163 0.6656 0.2528; neighbours 4 O at 1.48–1.58 Å
P ×3 at 0.6105 0.9461 0.7497; neighbours 4 O at 1.48–1.56 Å
P ×3 at 0.2834 0.0040 0.5855; neighbours 4 O at 1.49–1.57 Å
P ×3 at 0.2802 0.2873 0.0819; neighbours 4 O at 1.47–1.57 Å
P ×3 at 0.9470 0.3288 0.9142; neighbours 4 O at 1.51–1.54 Å
P ×3 at 0.9423 0.6150 0.4173; neighbours 4 O at 1.48–1.55 Å
O ×3 at 0.5408 0.7126 0.3049; neighbours 1 P at 1.48 Å, 1 Sc at 2.05 Å
O ×3 at 0.5124 0.8475 0.8076; neighbours 1 P at 1.54 Å, 1 Nb at 1.93 Å
O ×3 at 0.1326 0.6178 0.6964; neighbours 1 P at 1.52 Å, 1 Nb at 2.01 Å
O ×3 at 0.1356 0.5036 0.1952; neighbours 1 P at 1.58 Å, 1 Nb at 1.91 Å
O ×3 at 0.2147 0.0511 0.6395; neighbours 1 P at 1.49 Å, 1 Sc at 2.06 Å
O ×3 at 0.2083 0.1681 0.1342; neighbours 1 P at 1.47 Å, 1 Sc at 2.09 Å
O ×3 at 0.7986 0.9626 0.0246; neighbours 1 P at 1.56 Å, 1 Nb at 1.94 Å
O ×3 at 0.8048 0.8265 0.5290; neighbours 1 P at 1.52 Å, 1 Nb at 2.01 Å
O ×3 at 0.8631 0.3637 0.9683; neighbours 1 P at 1.51 Å, 1 Nb at 2.01 Å
O ×3 at 0.8455 0.5154 0.4751; neighbours 1 P at 1.54 Å, 1 Nb at 1.93 Å
O ×3 at 0.4622 0.2755 0.3647; neighbours 1 P at 1.52 Å, 1 Nb at 2.01 Å
O ×3 at 0.4706 0.1606 0.8579; neighbours 1 P at 1.52 Å, 1 Nb at 2.01 Å
O ×3 at 0.3872 0.4985 0.4109; neighbours 1 P at 1.48 Å, 1 Sc at 2.07 Å
O ×3 at 0.3469 0.8617 0.9075; neighbours 1 P at 1.54 Å, 1 Nb at 1.96 Å
O ×3 at 0.2849 0.8258 0.5955; neighbours 1 P at 1.57 Å, 1 Nb at 1.91 Å
O ×3 at 0.3020 0.4708 0.0903; neighbours 1 P at 1.52 Å, 1 Nb at 2.03 Å
O ×3 at 0.0543 0.8350 0.7448; neighbours 1 P at 1.48 Å, 1 Sc at 2.07 Å
O ×3 at 0.9979 0.1965 0.2389; neighbours 1 P at 1.48 Å, 1 Sc at 2.01 Å
O ×3 at 0.9566 0.1590 0.9234; neighbours 1 P at 1.53 Å, 1 Nb at 1.98 Å
O ×3 at 0.9778 0.8077 0.4271; neighbours 1 P at 1.55 Å, 1 Nb at 1.90 Å
O ×3 at 0.6871 0.1552 0.0662; neighbours 1 P at 1.57 Å, 1 Nb at 1.89 Å
O ×3 at 0.6673 0.5213 0.5746; neighbours 1 P at 1.53 Å, 1 Nb at 1.96 Å
O ×3 at 0.6055 0.4816 0.2632; neighbours 1 P at 1.57 Å, 1 Nb at 1.91 Å
O ×3 at 0.6431 0.1387 0.7574; neighbours 1 P at 1.56 Å, 1 Nb at 1.90 Å
Volume 482.5 Å³ per formula unit, formation energy -9052 kJ/mol
Same arrangement of atoms: InTa3P6O24, YNb3P6O24, GaTa3P6O24, ScTa3P6O24

---

Na8SnSi6O18
Space group R-3m (No. 166), 99 atoms in the conventional cell
Cell: a = 10.152 Å, c = 13.165 Å
Na ×9 at 0.5000 0.0000 0.0000; neighbours 8 O at 2.59–2.64 Å
Na ×6 at 0.6667 0.3333 0.0902; neighbours 6 O at 2.24–2.47 Å
Na ×9 at 0.8333 0.1667 0.1667; neighbours 8 O at 2.28–2.69 Å
Si ×18 at 0.9712 0.4856 0.7641; neighbours 4 O at 1.57–1.65 Å
Sn ×3 at 0.6667 0.3333 0.3333; neighbours 6 O at 2.04 Å
O ×18 at 0.4226 0.5774 0.7651; neighbours 1 Si at 1.61 Å, 1 Sn at 2.04 Å, 3 Na at 2.47–2.69 Å
O ×18 at 0.9248 0.3333 0.8333; neighbours 2 Si at 1.65 Å, 3 Na at 2.45–2.64 Å
O ×18 at 0.5543 0.4457 0.6572; neighbours 1 Si at 1.57 Å, 4 Na at 2.24–2.59 Å
Volume 391.7 Å³ per formula unit, formation energy -8705 kJ/mol

---

Ga3As
Space group Cmm2 (No. 35), 8 atoms in the conventional cell
Cell: a = 5.340 Å, b = 7.752 Å, c = 3.782 Å
Ga ×4 at 0.5000 0.7690 0.5017; neighbours 2 As at 2.60 Å, 4 Ga at 2.69–2.84 Å
Ga ×2 at 0.5000 0.5000 0.9931; neighbours 2 As at 2.67 Å, 4 Ga at 2.79–2.84 Å
As ×2 at 0.0000 0.5000 0.0043; neighbours 6 Ga at 2.60–2.67 Å
Volume 78.3 Å³ per formula unit, formation energy 3 kJ/mol